## Relaxed crystal structure (computed, machine-learned potential, ±0.7 kcal/mol per atom)

### Na2AgYF6
Space group Fm-3m (No. 225), 40 atoms in the conventional cell
Cell: a = 8.988 Å
Na ×8 at 0.7500 0.2500 0.2500
Y ×4 at 0.0000 0.0000 0.0000; neighbours 6 F at 2.13 Å
Ag ×4 at 0.0000 0.5000 0.0000; neighbours 6 F at 2.36 Å
F ×24 at 0.7375 0.5000 0.0000; neighbours 1 Y at 2.13 Å, 1 Ag at 2.36 Å
Volume 181.5 Å³ per formula unit, formation energy -676 kcal/mol